Polymorphs of Y4N2S3 (calculated, ±7 meV/atom)

1) Pnma, 180.8 Å³ per formula unit, relative energy 87 meV/atom
   Y: 2 N at 2.22 Å, 4 S at 2.83–2.92 Å
   Y: 2 N at 2.18 Å, 4 S at 2.71–3.12 Å
   Y: 2 N at 2.17–2.21 Å, 5 S at 2.81–3.66 Å
   S: 6 Y at 2.71–3.66 Å
   S: 6 Y at 2.83–3.20 Å
   N: 4 Y at 2.17–2.22 Å
2) C2/m, 187.9 Å³ per formula unit, relative energy 0 meV/atom
   Y: 3 N at 2.23–2.31 Å, 3 S at 2.86–2.90 Å
   Y: 1 N at 2.14 Å, 5 S at 2.71–2.99 Å
   S: 6 Y at 2.79–2.86 Å
   S: 5 Y at 2.71–2.99 Å
   N: 4 Y at 2.14–2.31 Å
3) Pnnm, 177.8 Å³ per formula unit, relative energy 41 meV/atom
   Y: 2 N at 2.21–2.24 Å, 4 S at 2.78 Å
   Y: 2 N at 2.25 Å, 5 S at 2.85–3.65 Å
   S: 6 Y at 2.78–2.90 Å
   S: 6 Y at 2.78–3.65 Å
   N: 4 Y at 2.21–2.25 Å

* * *

Polymorphs of Y4Ti13Si2Sb2O28 (±8 kcal/mol)

1) P1, 585.7 Å³ per formula unit, energy above the lowest 0.0 kcal/mol
   Y: 6 to 7 O at 2.22–2.49 Å
   Ti: 5 to 6 O at 1.87–2.82 Å, 0 to 1 Ti at 2.74–2.81 Å, 0 to 1 Sb at 2.71–2.77 Å
   Si: 4 O at 1.61–1.67 Å
   Sb: 1 O at 2.14–2.17 Å, 1 Ti at 2.71–2.77 Å
   O: 1 to 3 Ti at 1.87–2.82 Å, 0 to 3 Y at 2.22–2.49 Å, 0 to 1 Si at 1.61–1.67 Å, 0 to 1 Sb at 2.14–2.17 Å
2) P-1, 572.9 Å³ per formula unit, energy above the lowest 60.4 kcal/mol
   Y: 7 O at 2.24–2.52 Å
   Ti: 5 to 6 O at 1.85–2.45 Å, 0 to 1 Ti at 2.57 Å, 0 to 1 Sb at 2.82 Å
   Si: 4 O at 1.61–1.65 Å
   Sb: 3 O at 2.09–2.40 Å, 1 Ti at 2.82 Å
   O: 1 to 3 Ti at 1.85–2.45 Å, 0 to 3 Y at 2.24–2.52 Å, 0 to 1 Si at 1.61–1.65 Å, 0 to 1 Sb at 2.09–2.40 Å

* * *

Polymorphs of Y4V6O21 (±5 kcal/mol)

A) P1, 375.9 Å³ per formula unit, relative energy 0.0 kcal/mol; a = 7.074 Å, b = 7.082 Å, c = 17.109 Å, α = 89.8 °, β = 89.6 °, γ = 61.3 °
   Y: 8 O at 2.02–2.84 Å
   V: 6 O at 1.63–2.24 Å
   O: 0 to 2 V at 1.63–2.24 Å, 0 to 3 Y at 2.02–2.84 Å

B) P1, 432.9 Å³ per formula unit, relative energy 30.2 kcal/mol; a = 7.243 Å, b = 7.868 Å, c = 16.885 Å, α = 85.4 °, β = 82.7 °, γ = 65.2 °
   Y: 5 to 7 O at 2.02–3.19 Å
   V: 4 to 6 O at 1.62–2.73 Å, 0 to 1 V at 2.75 Å
   O: 0 to 3 V at 1.62–2.73 Å, 0 to 3 Y at 2.02–3.19 Å